# Crystal structures of K2PtH4 (computed, ±7 meV/atom)

a) P4_2/mnm, 123.1 Å³ per formula unit, energy above the lowest 0 meV/atom; a = 5.529 Å, c = 8.053 Å
   K (0.000, 0.500, 0.250): 8 H at 2.79–2.82 Å
   H (0.710, 0.710, 0.000): 1 Pt at 1.65 Å, 4 K at 2.82 Å
   H (0.500, 0.500, 0.204): 1 Pt at 1.64 Å, 4 K at 2.79 Å
   Pt (0.500, 0.500, 0.000): 4 H at 1.64 Å
b) I4/mmm, 123.9 Å³ per formula unit, energy above the lowest 0 meV/atom; a = 5.701 Å, c = 7.626 Å
   K (0.000, 0.500, 0.750): 8 H at 2.80 Å
   H (0.796, 0.204, 0.000): 1 Pt at 1.65 Å, 4 K at 2.80 Å
   Pt (0.000, 0.000, 0.000): 4 H at 1.65 Å